## Crystal structures (computed, ±4 kJ/mol per atom)

CsTlBr4
Space group P2_12_12_1 (No. 19), 24 atoms in the conventional cell
Cell: a = 6.669 Å, b = 7.467 Å, c = 17.334 Å
Cs ×4 at 0.0904 0.0384 0.8677; neighbours 11 Br at 3.66–4.12 Å
Tl ×4 at 0.5831 0.4640 0.8694; neighbours 5 Br at 2.54–3.75 Å
Br ×4 at 0.5784 0.1961 0.5437; neighbours 1 Tl at 2.54 Å, 2 Cs at 3.69–3.71 Å
Br ×4 at 0.0883 0.3264 0.0507; neighbours 1 Tl at 2.57 Å, 3 Cs at 3.75–3.83 Å
Br ×4 at 0.0817 0.6012 0.2394; neighbours 2 Tl at 2.56–3.75 Å, 3 Cs at 3.91–4.12 Å
Br ×4 at 0.0452 0.0347 0.6575; neighbours 1 Tl at 2.58 Å, 3 Cs at 3.66–3.89 Å
Volume 215.8 Å³ per formula unit, formation energy -651 kJ/mol

---

Cs2TlBr5
Space group Pnma (No. 62), 64 atoms in the conventional cell
Cell: a = 13.138 Å, b = 7.704 Å, c = 23.138 Å
Cs ×4 at 0.6188 0.7500 0.5333; neighbours 12 Br at 3.70–4.30 Å
Cs ×4 at 0.6170 0.7500 0.0987; neighbours 10 Br at 3.57–3.99 Å
Cs ×4 at 0.7709 0.7500 0.3107; neighbours 10 Br at 3.56–4.12 Å
Cs ×4 at 0.0308 0.2500 0.2300; neighbours 11 Br at 3.53–4.73 Å
Tl ×4 at 0.4431 0.7500 0.3619; neighbours 6 Br at 2.69–2.92 Å
Tl ×4 at 0.6030 0.7500 0.9103; neighbours 4 Br at 2.54–2.58 Å
Br ×4 at 0.8609 0.7500 0.0308; neighbours 1 Tl at 2.71 Å, 4 Cs at 3.57–3.86 Å
Br ×4 at 0.0260 0.7500 0.2555; neighbours 1 Tl at 2.92 Å, 5 Cs at 3.56–3.90 Å
Br ×8 at 0.8123 0.5008 0.1737; neighbours 1 Tl at 2.70 Å, 5 Cs at 3.64–4.73 Å
Br ×8 at 0.0812 0.9915 0.1073; neighbours 1 Tl at 2.69 Å, 4 Cs at 3.53–3.78 Å
Br ×8 at 0.6349 0.0315 0.9642; neighbours 1 Tl at 2.54 Å, 4 Cs at 3.80–4.12 Å
Br ×4 at 0.4121 0.7500 0.8840; neighbours 1 Tl at 2.58 Å, 4 Cs at 3.64–4.30 Å
Br ×4 at 0.6976 0.7500 0.8138; neighbours 1 Tl at 2.55 Å, 4 Cs at 3.57–3.88 Å
Volume 292.8 Å³ per formula unit, formation energy -1062 kJ/mol

---

Cs2TlYBr6
Space group Fm-3m (No. 225), 40 atoms in the conventional cell
Cell: a = 11.733 Å
Cs ×8 at 0.7500 0.7500 0.2500; neighbours 12 Br at 4.15 Å
Y ×4 at 0.5000 0.0000 0.0000; neighbours 6 Br at 2.75 Å
Tl ×4 at 0.5000 0.0000 0.5000; neighbours 6 Br at 3.11 Å
Br ×24 at 0.7348 0.0000 0.0000; neighbours 1 Y at 2.75 Å, 1 Tl at 3.11 Å, 4 Cs at 4.15 Å
Volume 403.8 Å³ per formula unit, formation energy -1816 kJ/mol

---

CsUBr3
Space group Pm-3m (No. 221), 5 atoms in the conventional cell
Cell: a = 5.784 Å
Cs ×1 at 0.5000 0.5000 0.5000; neighbours 12 Br at 4.09 Å
U ×1 at 0.0000 0.0000 0.0000; neighbours 6 Br at 2.89 Å
Br ×3 at 0.0000 0.0000 0.5000; neighbours 2 U at 2.89 Å, 4 Cs at 4.09 Å
Volume 193.5 Å³ per formula unit, formation energy -725 kJ/mol

---

Cs2WBr6
Space group Fm-3m (No. 225), 36 atoms in the conventional cell
Cell: a = 10.589 Å
Cs ×8 at 0.2500 0.2500 0.7500; neighbours 12 Br at 3.75 Å
W ×4 at 0.0000 0.5000 0.5000; neighbours 6 Br at 2.54 Å
Br ×24 at 0.0000 0.0000 0.2394; neighbours 1 W at 2.54 Å, 4 Cs at 3.75 Å
Volume 296.9 Å³ per formula unit, formation energy -1127 kJ/mol

---

CsW3Br7
Space group P31c (No. 159), 44 atoms in the conventional cell
Cell: a = 10.127 Å, c = 14.972 Å
Cs ×2 at 0.0000 0.0000 0.5019; neighbours 12 Br at 3.58–4.44 Å
Cs ×2 at 0.6667 0.3333 0.7474; neighbours 14 Br at 3.76–4.33 Å
W ×6 at 0.4826 0.6646 0.6779; neighbours 5 Br at 2.59–2.64 Å, 4 W at 2.61–2.64 Å
W ×6 at 0.5167 0.3339 0.3208; neighbours 5 Br at 2.59–2.64 Å, 4 W at 2.61–2.64 Å
Br ×2 at 0.3333 0.6667 0.5367; neighbours 3 W at 2.61 Å, 1 Cs at 4.33 Å
Br ×2 at 0.6667 0.3333 0.4619; neighbours 3 W at 2.60 Å, 1 Cs at 4.27 Å
Br ×6 at 0.6361 0.9628 0.6761; neighbours 3 W at 2.62–2.64 Å, 2 Cs at 3.76–4.37 Å
Br ×6 at 0.3654 0.0357 0.3227; neighbours 3 W at 2.62–2.64 Å, 2 Cs at 3.76–4.44 Å
Br ×6 at 0.6903 0.6504 0.5841; neighbours 1 W at 2.59 Å, 2 Cs at 3.58–3.95 Å
Br ×6 at 0.3080 0.3463 0.4147; neighbours 1 W at 2.59 Å, 2 Cs at 3.58–4.00 Å
Volume 332.4 Å³ per formula unit, formation energy -876 kJ/mol

---

Cs3Y2Br9
Space group R-3c (No. 167), 84 atoms in the conventional cell
Cell: a = 13.476 Å, c = 19.046 Å
Cs ×18 at 0.6667 0.9950 0.5833; neighbours 12 Br at 3.81–3.95 Å
Y ×12 at 0.3333 0.6667 0.5177; neighbours 6 Br at 2.69–2.88 Å
Br ×36 at 0.8259 0.8189 0.5846; neighbours 1 Y at 2.69 Å, 4 Cs at 3.81–3.92 Å
Br ×18 at 0.1747 0.5081 0.9167; neighbours 2 Y at 2.88 Å, 4 Cs at 3.93–3.95 Å
Volume 499.2 Å³ per formula unit, formation energy -2964 kJ/mol

---

Cs3YBr6
Space group Fm-3m (No. 225), 40 atoms in the conventional cell
Cell: a = 12.140 Å
Cs ×8 at 0.2500 0.7500 0.2500; neighbours 12 Br at 4.30 Å
Cs ×4 at 0.5000 0.0000 0.0000; neighbours 6 Br at 3.31 Å
Y ×4 at 0.0000 0.5000 0.5000; neighbours 6 Br at 2.76 Å
Br ×24 at 0.2271 0.0000 0.0000; neighbours 1 Y at 2.76 Å, 5 Cs at 3.31–4.30 Å
Volume 447.3 Å³ per formula unit, formation energy -2018 kJ/mol

---

## Crystal structures (±0.03 eV/atom)

### CuBr2
Space group P4/mmm (No. 123), 3 atoms in the conventional cell
Cell: a = 4.757 Å, c = 3.958 Å
Cu ×1; neighbours 4 Br at 2.38 Å
Br ×2; neighbours 2 Cu at 2.38 Å
Volume 89.5 Å³ per formula unit, formation energy -0.082 eV/atom
Same arrangement of atoms: CuCl2

### CuBr
Space group F-43m (No. 216), 8 atoms in the conventional cell
Cell: a = 5.664 Å
Cu ×4; neighbours 4 Br at 2.45 Å
Br ×4; neighbours 4 Cu at 2.45 Å
Volume 45.4 Å³ per formula unit, formation energy -0.509 eV/atom
Same arrangement of atoms: SnS, TaN, NbN, HfN

### CuBr
Space group P4/nmm (No. 129), 4 atoms in the conventional cell
Cell: a = 3.962 Å, c = 5.561 Å
Cu ×2; neighbours 4 Br at 2.50 Å
Br ×2; neighbours 4 Cu at 2.50 Å
Volume 43.7 Å³ per formula unit, formation energy -0.477 eV/atom
Same arrangement of atoms: CuI, NiSe, FeSe, CuSe

### CuBr2
Space group Amm2 (No. 38), 6 atoms in the conventional cell
Cell: a = 4.558 Å, b = 4.927 Å, c = 6.147 Å
Cu ×2; neighbours 5 Br at 2.40–2.58 Å
Br ×2; neighbours 3 Cu at 2.51–2.58 Å
Br ×2; neighbours 2 Cu at 2.40 Å
Volume 69.0 Å³ per formula unit, formation energy -0.230 eV/atom